# Crystal structures (computed, from a machine-learned potential, ±1.2 kcal/mol per atom)

SmMo2Fe10
Space group Immm (No. 71), 26 atoms in the conventional cell
Cell: a = 4.775 Å, b = 8.567 Å, c = 8.609 Å
Sm ×2 at 0.0000 0.0000 0.0000; neighbours 18 Fe at 3.01–3.26 Å, 2 Mo at 3.10 Å, 2 Sm at 4.78 Å
Fe ×8 at 0.7500 0.7500 0.7500; neighbours 8 Fe at 2.39–2.63 Å, 2 Mo at 2.63 Å, 2 Sm at 3.26 Å
Fe ×4 at 0.5000 0.7851 0.0000; neighbours 8 Fe at 2.48–2.70 Å, 2 Mo at 2.72 Å, 2 Sm at 3.01 Å
Fe ×4 at 0.0000 0.5000 0.7289; neighbours 8 Fe at 2.46–2.70 Å, 2 Mo at 2.64 Å, 2 Sm at 3.10 Å
Fe ×4 at 0.0000 0.3572 0.0000; neighbours 9 Fe at 2.45–2.68 Å, 4 Mo at 2.94 Å, 1 Sm at 3.06 Å
Mo ×4 at 0.5000 0.5000 0.1403; neighbours 1 Mo at 2.42 Å, 12 Fe at 2.63–2.94 Å, 1 Sm at 3.10 Å
Volume 176.1 Å³ per formula unit, formation energy 13 kcal/mol

MgZnFe4O8
Space group R3m (No. 160), 42 atoms in the conventional cell
Cell: a = 5.916 Å, c = 14.494 Å
Mg ×3 at 0.3333 0.6667 0.0410; neighbours 6 O at 2.04–2.07 Å
Zn ×3 at 0.6667 0.3333 0.3297; neighbours 4 O at 1.95–1.98 Å
Fe ×9 at 0.6717 0.8359 0.2093; neighbours 6 O at 1.97–2.07 Å
Fe ×3 at 0.6667 0.3333 0.0864; neighbours 4 O at 1.90–1.92 Å
O ×3 at 0.0000 0.0000 0.1330; neighbours 1 Zn at 1.98 Å, 3 Fe at 2.01 Å
O ×9 at 0.3074 0.1537 0.2853; neighbours 1 Zn at 1.95 Å, 2 Fe at 1.97 Å, 1 Mg at 2.04 Å
O ×3 at 0.3333 0.6667 0.2870; neighbours 4 Fe at 1.92–2.07 Å
O ×9 at 0.0161 0.5080 0.1298; neighbours 3 Fe at 1.90–2.04 Å, 1 Mg at 2.07 Å
Volume 146.5 Å³ per formula unit, formation energy -627 kcal/mol
Same arrangement of atoms: CdNiFe4O8, LiCr4InS8, CuAl4InS8, ZnNiFe4O8

MgTi4O8
Space group P-1 (No. 2), 13 atoms in the conventional cell
Cell: a = 5.223 Å, b = 5.254 Å, c = 5.563 Å, α = 76.25 °, β = 68.69 °, γ = 75.56 °
Mg ×1 at 0.0000 0.0000 0.5000; neighbours 6 O at 1.99–2.14 Å
Ti ×2 at 0.6061 0.6956 0.4354; neighbours 7 O at 1.98–2.17 Å, 2 Ti at 2.41–2.72 Å
Ti ×2 at 0.2809 0.7593 0.9340; neighbours 6 O at 1.90–2.19 Å, 1 Ti at 2.72 Å
O ×2 at 0.5830 0.9303 0.7050; neighbours 3 Ti at 1.90–2.11 Å, 1 Mg at 2.14 Å
O ×2 at 0.4361 0.5732 0.2089; neighbours 4 Ti at 1.94–2.11 Å
O ×2 at 0.8217 0.3359 0.3228; neighbours 3 Ti at 1.90–2.17 Å, 1 Mg at 1.99 Å
O ×2 at 0.0617 0.1454 0.7910; neighbours 3 Ti at 1.93–2.19 Å, 1 Mg at 2.10 Å
Volume 135.9 Å³ per formula unit, formation energy -926 kcal/mol

NaScGeP2SO12
Space group Cc (No. 9), 72 atoms in the conventional cell
Cell: a = 14.367 Å, b = 8.284 Å, c = 8.860 Å, β = 121.68 °
Na ×4 at 0.8346 0.7715 0.5175; neighbours 6 O at 2.32–2.70 Å
Sc ×4 at 0.1013 0.2590 0.0672; neighbours 6 O at 1.99–2.12 Å
Ge ×4 at 0.8925 0.7509 0.9515; neighbours 6 O at 1.83–1.97 Å
P ×4 at 0.9816 0.4771 0.2538; neighbours 4 O at 1.50–1.56 Å
P ×4 at 0.8601 0.9199 0.2440; neighbours 4 O at 1.50–1.56 Å
S ×4 at 0.1450 0.8782 0.2504; neighbours 4 O at 1.44–1.48 Å
O ×4 at 0.9004 0.5927 0.1023; neighbours 1 P at 1.56 Å, 1 Ge at 1.83 Å
O ×4 at 0.0498 0.8046 0.0915; neighbours 1 S at 1.48 Å, 1 Ge at 1.97 Å
O ×4 at 0.8628 0.9070 0.0711; neighbours 1 P at 1.56 Å, 1 Ge at 1.86 Å, 1 Na at 2.70 Å
O ×4 at 0.0787 0.4366 0.8998; neighbours 1 P at 1.50 Å, 1 Sc at 1.99 Å
O ×4 at 0.9496 0.1701 0.8989; neighbours 1 P at 1.50 Å, 1 Sc at 2.03 Å, 1 Na at 2.43 Å
O ×4 at 0.1342 0.1171 0.9032; neighbours 1 S at 1.44 Å, 1 Sc at 2.11 Å
O ×4 at 0.9093 0.5969 0.8171; neighbours 1 P at 1.54 Å, 1 Ge at 1.85 Å, 1 Na at 2.70 Å
O ×4 at 0.8766 0.8962 0.7809; neighbours 1 P at 1.55 Å, 1 Ge at 1.85 Å, 1 Na at 2.32 Å
O ×4 at 0.2375 0.2263 0.7844; neighbours 1 S at 1.48 Å, 1 Ge at 1.93 Å
O ×4 at 0.0188 0.3446 0.1798; neighbours 1 P at 1.51 Å, 1 Sc at 2.04 Å, 1 Na at 2.45 Å
O ×4 at 0.1640 0.0431 0.2154; neighbours 1 S at 1.46 Å, 1 Sc at 2.12 Å
O ×4 at 0.7532 0.8616 0.2211; neighbours 1 P at 1.52 Å, 1 Sc at 2.05 Å, 1 Na at 2.37 Å
Volume 224.4 Å³ per formula unit, formation energy -1013 kcal/mol


# Crystal structures (±3 kJ/mol per atom)

Ce2Ta2O9
Space group C2/m (No. 12), 26 atoms in the conventional cell
Cell: a = 15.220 Å, b = 3.806 Å, c = 6.451 Å, β = 114.27 °
Ce ×4 at 0.7851 0.5000 0.8042; neighbours 9 O at 2.26–2.67 Å
Ta ×4 at 0.5414 0.5000 0.2632; neighbours 6 O at 1.88–2.13 Å
O ×4 at 0.5855 0.5000 0.9905; neighbours 2 Ta at 1.95–2.13 Å, 2 Ce at 2.67 Å
O ×4 at 0.7141 0.0000 0.8453; neighbours 3 Ce at 2.26 Å
O ×2 at 0.5000 0.5000 0.5000; neighbours 2 Ta at 1.88 Å
O ×4 at 0.5586 0.0000 0.2443; neighbours 2 Ta at 1.93 Å, 1 Ce at 2.52 Å
O ×4 at 0.6823 0.5000 0.4299; neighbours 1 Ta at 1.97 Å, 3 Ce at 2.27–2.60 Å
Volume 170.4 Å³ per formula unit, formation energy -4201 kJ/mol

---

LuO3
Space group P-1 (No. 2), 8 atoms in the conventional cell
Cell: a = 3.785 Å, b = 3.921 Å, c = 6.100 Å, α = 78.75 °, β = 89.51 °, γ = 89.35 °
Lu ×2 at 0.2393 0.2073 0.6763; neighbours 9 O at 2.18–3.02 Å
O ×2 at 0.7455 0.2464 0.4845; neighbours 4 Lu at 2.18–2.23 Å
O ×2 at 0.7726 0.4865 0.8550; neighbours 1 O at 1.32 Å, 2 Lu at 2.43–2.65 Å
O ×2 at 0.8386 0.7824 0.9200; neighbours 1 O at 1.32 Å, 3 Lu at 2.49–3.02 Å
Volume 44.4 Å³ per formula unit, formation energy -887 kJ/mol

---

LiV2S2O8F6
Space group Pc (No. 7), 38 atoms in the conventional cell
Cell: a = 7.232 Å, b = 7.035 Å, c = 11.340 Å, β = 120.50 °
Li ×2 at 0.3504 0.8538 0.2783; neighbours 3 O at 1.95–2.07 Å, 1 F at 1.96 Å
V ×2 at 0.0105 0.2680 0.0060; neighbours 4 F at 1.72–1.98 Å, 2 O at 1.80 Å
V ×2 at 0.9912 0.2353 0.4894; neighbours 4 F at 1.70–1.98 Å, 2 O at 1.89–2.03 Å
S ×2 at 0.6173 0.5008 0.4642; neighbours 4 O at 1.41–1.58 Å
S ×2 at 0.4004 0.9747 0.5436; neighbours 4 O at 1.42–1.59 Å
O ×2 at 0.7172 0.3438 0.4240; neighbours 1 S at 1.51 Å, 1 V at 1.89 Å
O ×2 at 0.8118 0.3576 0.0446; neighbours 1 S at 1.58 Å, 1 V at 1.81 Å
O ×2 at 0.4635 0.3998 0.8437; neighbours 1 S at 1.43 Å, 1 Li at 1.95 Å
O ×2 at 0.5547 0.4367 0.5566; neighbours 1 S at 1.41 Å
O ×2 at 0.2920 0.8743 0.0801; neighbours 1 S at 1.50 Å, 1 V at 2.03 Å, 1 Li at 2.07 Å
O ×2 at 0.2210 0.8150 0.4782; neighbours 1 S at 1.59 Å, 1 V at 1.80 Å
O ×2 at 0.4286 0.9725 0.9317; neighbours 1 S at 1.43 Å, 1 Li at 1.96 Å
O ×2 at 0.5787 0.9011 0.6637; neighbours 1 S at 1.42 Å
F ×2 at 0.0517 0.2289 0.6627; neighbours 1 V at 1.78 Å, 1 Li at 1.96 Å
F ×2 at 0.8418 0.3109 0.8340; neighbours 1 V at 1.72 Å
F ×2 at 0.1264 0.4906 0.5382; neighbours 2 V at 1.85–1.98 Å
F ×2 at 0.9995 0.7448 0.8426; neighbours 1 V at 1.70 Å
F ×2 at 0.1477 0.8254 0.6706; neighbours 1 V at 1.74 Å
F ×2 at 0.8775 0.9871 0.4569; neighbours 2 V at 1.89–1.98 Å
Volume 248.6 Å³ per formula unit, formation energy -3845 kJ/mol